Relaxed crystal structures (computed, machine-learned potential, ±3 kJ/mol per atom)

CaMgEuSbO6
Space group P1 (No. 1), 10 atoms in the conventional cell
Cell: a = 5.491 Å, b = 5.509 Å, c = 5.512 Å, α = 119.85 °, β = 119.86 °, γ = 90.03 °
Ca ×1 at 0.7515 0.2675 0.5017; neighbours 11 O at 2.30–3.15 Å
Eu ×1 at 0.2525 0.7297 0.5004; neighbours 12 O at 2.27–3.24 Å
Mg ×1 at 0.9992 0.9980 0.9977; neighbours 6 O at 2.03–2.12 Å
Sb ×1 at 0.5011 0.5009 0.0022; neighbours 6 O at 1.96–1.98 Å
O ×1 at 0.1978 0.6879 0.8812; neighbours 1 Sb at 1.96 Å, 1 Mg at 2.03 Å, 2 Eu at 2.38–3.16 Å, 2 Ca at 2.41–3.15 Å
O ×1 at 0.8096 0.3189 0.1163; neighbours 1 Sb at 1.96 Å, 1 Mg at 2.04 Å, 2 Eu at 2.37–3.18 Å, 2 Ca at 2.44–3.10 Å
O ×1 at 0.3061 0.3169 0.1145; neighbours 1 Sb at 1.96 Å, 1 Mg at 2.03 Å, 2 Eu at 2.36–3.18 Å, 2 Ca at 2.45–3.10 Å
O ×1 at 0.6855 0.6884 0.8835; neighbours 1 Sb at 1.96 Å, 1 Mg at 2.03 Å, 2 Eu at 2.38–3.16 Å, 2 Ca at 2.42–3.14 Å
O ×1 at 0.2592 0.1513 0.5191; neighbours 1 Sb at 1.98 Å, 1 Mg at 2.12 Å, 2 Eu at 2.27–3.24 Å, 2 Ca at 2.83 Å
O ×1 at 0.7376 0.8406 0.4834; neighbours 1 Sb at 1.96 Å, 1 Mg at 2.09 Å, 1 Ca at 2.30 Å, 2 Eu at 2.79–2.86 Å
Volume 118.4 Å³ per formula unit, formation energy -2735 kJ/mol

---

Sn3SO7
Space group Pca2_1 (No. 29), 44 atoms in the conventional cell
Cell: a = 13.475 Å, b = 5.584 Å, c = 11.990 Å
Sn ×4 at 0.8293 0.8748 0.9994; neighbours 4 O at 2.02–2.82 Å
Sn ×4 at 0.9057 0.3824 0.8571; neighbours 5 O at 1.90–2.87 Å
Sn ×4 at 0.0043 0.8772 0.7386; neighbours 4 O at 2.02–2.61 Å
S ×4 at 0.9102 0.7929 0.4797; neighbours 4 O at 1.46–1.51 Å
O ×4 at 0.8130 0.2184 0.9492; neighbours 2 Sn at 1.90–2.02 Å
O ×4 at 0.9506 0.2139 0.7288; neighbours 2 Sn at 1.90–2.02 Å
O ×4 at 0.8854 0.7275 0.8412; neighbours 3 Sn at 1.96–2.20 Å
O ×4 at 0.8171 0.7918 0.4162; neighbours 1 S at 1.47 Å, 1 Sn at 2.26 Å
O ×4 at 0.9672 0.5677 0.4510; neighbours 1 S at 1.51 Å, 1 Sn at 2.07 Å
O ×4 at 0.9738 0.9944 0.4466; neighbours 1 S at 1.47 Å, 3 Sn at 2.61–2.87 Å
O ×4 at 0.8888 0.7933 0.5992; neighbours 1 S at 1.46 Å, 1 Sn at 2.33 Å
Volume 225.5 Å³ per formula unit, formation energy -1532 kJ/mol

---

Ce2SiTeO4
Space group Pbcm (No. 57), 32 atoms in the conventional cell
Cell: a = 6.339 Å, b = 7.229 Å, c = 11.209 Å
Ce ×4 at 0.6132 0.5400 0.7500; neighbours 6 O at 2.48–2.60 Å, 3 Te at 3.19–3.36 Å
Ce ×4 at 0.1106 0.7500 0.5000; neighbours 6 O at 2.52–2.54 Å, 4 Te at 3.37–3.63 Å
Si ×4 at 0.6127 0.7500 0.5000; neighbours 4 O at 1.63–1.64 Å
Te ×4 at 0.8995 0.9309 0.7500; neighbours 7 Ce at 3.19–3.63 Å
O ×8 at 0.5479 0.2711 0.6144; neighbours 1 Si at 1.64 Å, 3 Ce at 2.48–2.52 Å
O ×8 at 0.7668 0.5787 0.5362; neighbours 1 Si at 1.63 Å, 3 Ce at 2.53–2.60 Å
Volume 128.4 Å³ per formula unit, formation energy -2542 kJ/mol

Relaxed crystal structures (±0.05 eV/atom)

Tm6Ni2Ga
Space group Immm (No. 71), 36 atoms in the conventional cell
Cell: a = 9.081 Å, b = 9.295 Å, c = 9.801 Å
Tm ×8 at 0.5000 0.3033 0.2380
Tm ×8 at 0.6967 0.0000 0.1738
Tm ×8 at 0.7172 0.1818 0.5000
Ga ×2 at 0.0000 0.0000 0.5000
Ga ×2 at 0.0000 0.0000 0.0000
Ni ×4 at 0.5000 0.1517 0.0000
Ni ×4 at 0.0000 0.5000 0.8778
Volume 206.8 Å³ per formula unit, formation energy -0.389 eV/atom

PrAgGe
Space group P6_3mc (No. 186), 6 atoms in the conventional cell
Cell: a = 4.509 Å, c = 7.581 Å
Pr ×2 at 0.0000 0.0000 0.5125
Ag ×2 at 0.3333 0.6667 0.7861
Ge ×2 at 0.3333 0.6667 0.2241
Volume 66.7 Å³ per formula unit, formation energy -0.693 eV/atom

LiMg14Bi
Space group Amm2 (No. 38), 32 atoms in the conventional cell
Cell: a = 10.383 Å, b = 6.318 Å, c = 11.109 Å
Li ×2 at 0.5000 0.5000 0.6672
Mg ×2 at 0.0000 0.5000 0.6678
Mg ×2 at 0.0000 0.0000 0.6682
Mg ×4 at 0.5000 0.7525 0.4141
Mg ×4 at 0.0000 0.7501 0.4182
Mg ×8 at 0.2484 0.7465 0.5822
Mg ×4 at 0.2498 0.0000 0.3327
Mg ×4 at 0.2477 0.5000 0.3360
Bi ×2 at 0.5000 0.0000 0.6653
Volume 364.3 Å³ per formula unit, formation energy -0.041 eV/atom

ErFe6Ge6
Space group Immm (No. 71), 78 atoms in the conventional cell
Cell: a = 5.091 Å, b = 8.109 Å, c = 26.394 Å
Er ×4 at 0.5000 0.0000 0.6683
Er ×2 at 0.0000 0.0000 0.5000
Fe ×4 at 0.0000 0.7497 0.0000
Fe ×8 at 0.7500 0.2500 0.7500
Fe ×8 at 0.5000 0.2489 0.8334
Fe ×16 at 0.7500 0.2500 0.5833
Ge ×4 at 0.5000 0.0000 0.5560
Ge ×4 at 0.5000 0.5000 0.5554
Ge ×4 at 0.0000 0.0000 0.6118
Ge ×4 at 0.0000 0.5000 0.6102
Ge ×4 at 0.0000 0.0000 0.7233
Ge ×4 at 0.0000 0.5000 0.7203
Ge ×4 at 0.5000 0.8459 0.0000
Ge ×8 at 0.5000 0.3463 0.6663
Volume 181.6 Å³ per formula unit, formation energy -0.273 eV/atom

Mg6NbCo
Space group Amm2 (No. 38), 16 atoms in the conventional cell
Cell: a = 4.739 Å, b = 5.922 Å, c = 10.947 Å
Mg ×4 at 0.0000 0.7394 0.0810
Mg ×2 at 0.0000 0.0000 0.3253
Mg ×4 at 0.5000 0.2570 0.4245
Mg ×2 at 0.5000 0.0000 0.1688
Nb ×2 at 0.5000 0.5000 0.1919
Co ×2 at 0.0000 0.5000 0.3030
Volume 153.6 Å³ per formula unit, formation energy 0.194 eV/atom

CsClO3
Space group P2_1/m (No. 11), 10 atoms in the conventional cell
Cell: a = 5.126 Å, b = 5.950 Å, c = 7.246 Å, β = 107.09 °
Cs ×2 at 0.8446 0.2500 0.7139
Cl ×2 at 0.5510 0.2500 0.1615
O ×4 at 0.6606 0.0496 0.2806
O ×2 at 0.7484 0.7500 0.8708
Volume 105.6 Å³ per formula unit, formation energy -0.850 eV/atom

Li3V5O12
Space group P1 (No. 1), 20 atoms in the conventional cell
Cell: a = 4.911 Å, b = 4.946 Å, c = 9.072 Å, α = 94.29 °, β = 92.38 °, γ = 112.24 °
Li ×1 at 0.6973 0.9545 0.5398
Li ×1 at 0.8655 0.6303 0.0062
Li ×1 at 0.0860 0.9619 0.7655
V ×1 at 0.9278 0.0760 0.2468
V ×1 at 0.5216 0.0183 0.9814
V ×1 at 0.0059 0.5489 0.5214
V ×1 at 0.5615 0.4580 0.2770
V ×1 at 0.4107 0.5494 0.7481
O ×1 at 0.7139 0.2244 0.3973
O ×1 at 0.2270 0.0827 0.1530
O ×1 at 0.7823 0.3136 0.1297
O ×1 at 0.4632 0.2828 0.8835
O ×1 at 0.7211 0.5920 0.6486
O ×1 at 0.0819 0.2791 0.6505
O ×1 at 0.2595 0.4505 0.3685
O ×1 at 0.8787 0.7719 0.3836
O ×1 at 0.2127 0.7045 0.9015
O ×1 at 0.6116 0.7689 0.1445
O ×1 at 0.7598 0.9302 0.8823
O ×1 at 0.3144 0.8193 0.6161
Volume 202.8 Å³ per formula unit, formation energy -2.442 eV/atom

FeH9S2O12
Space group Pnma (No. 62), 96 atoms in the conventional cell
Cell: a = 9.638 Å, b = 18.048 Å, c = 5.417 Å
Fe ×4 at 0.0000 0.0000 0.5000
H ×4 at 0.4804 0.2500 0.9218
H ×8 at 0.4160 0.0964 0.6512
H ×8 at 0.3248 0.2047 0.9285
H ×8 at 0.5758 0.1061 0.6910
H ×8 at 0.6829 0.2067 0.9998
S ×8 at 0.2339 0.0886 0.2038
O ×4 at 0.6288 0.2500 0.9537
O ×8 at 0.3197 0.0220 0.1523
O ×8 at 0.4896 0.0919 0.7745
O ×8 at 0.2882 0.1282 0.4164
O ×8 at 0.0905 0.0617 0.2497
O ×8 at 0.2254 0.1356 0.9841
O ×4 at 0.3761 0.2500 0.8756
Volume 235.6 Å³ per formula unit, formation energy -1.339 eV/atom